## Polymorphs of Fe7S8 (calculated, ±10 kJ/mol)

1) P3_121, 238.2 Å³ per formula unit, relative energy 0.1 kJ/mol
   Fe: 6 S at 2.36–2.64 Å
   S: 5 to 6 Fe at 2.36–2.64 Å

2) P2_1/c, 239.8 Å³ per formula unit, relative energy 5.9 kJ/mol
   Fe: 6 S at 2.38–2.58 Å
   S: 5 to 6 Fe at 2.38–2.58 Å

3) C2/c, 238.2 Å³ per formula unit, relative energy 0.0 kJ/mol
   Fe: 6 S at 2.36–2.64 Å
   S: 5 to 6 Fe at 2.36–2.64 Å


## Polymorphs of FeS2 (±7 meV/atom)

1) Pa-3, 39.2 Å³ per formula unit, energy above the lowest 0 meV/atom
   Fe: 6 S at 2.25 Å
   S: 1 S at 2.15 Å, 3 Fe at 2.25 Å

2) Fd-3m, 49.8 Å³ per formula unit, energy above the lowest 296 meV/atom
   Fe: 6 S at 2.29 Å
   S: 3 Fe at 2.29 Å

3) Pnnm, 51.5 Å³ per formula unit, energy above the lowest 200 meV/atom
   Fe: 6 S at 2.42–2.51 Å
   S: 1 S at 2.10 Å, 3 Fe at 2.42–2.51 Å

4) Pnnm, 40.2 Å³ per formula unit, energy above the lowest 7 meV/atom
   Fe: 6 S at 2.23–2.24 Å
   S: 1 S at 2.20 Å, 3 Fe at 2.23–2.24 Å

5) I-42d, 59.9 Å³ per formula unit, energy above the lowest 511 meV/atom
   Fe: 4 S at 2.15 Å
   S: 2 Fe at 2.15 Å

6) R-3m, 55.0 Å³ per formula unit, energy above the lowest 302 meV/atom
   Fe: 6 S at 2.28 Å
   S: 3 Fe at 2.28 Å


## Polymorphs of Fe2S3O12 (±11 kJ/mol)

a) R-3, 214.4 Å³ per formula unit, relative energy 1.7 kJ/mol
   Fe: 6 O at 1.98 Å
   S: 4 O at 1.46 Å
   O: 1 S at 1.46 Å, 1 Fe at 1.98 Å

b) P2_1/c, 203.2 Å³ per formula unit, relative energy 0.0 kJ/mol
   Fe: 6 O at 1.95–2.04 Å
   S: 4 O at 1.46 Å
   O: 1 S at 1.46 Å, 1 Fe at 1.95–2.04 Å